Lowest-energy products of mixtures of solids, 0 K (calculated)

WBr6 + HoBr3: no products of lower energy found
3 Dy2Se3 + 2 PdSe2 = Dy6Se11 + 2 PdSe   -0.23 ± 0.6 eV
Ho2Se3 + WSe2: no products of lower energy found
Lu2Se3 + Ho2Se3: no products of lower energy found
TbF3 + MnF2: no products of lower energy found
Sc2Se3 + Lu2Se3: no products of lower energy found
NiI2 + AcI3: no products of lower energy found
2 TiS2 + Pb = PbS + Ti2S3   -0.40 ± 0.2 eV

3 TaI5 + 3 Nb → Nb3I8 + Ta3I7   -3.57 ± 0.4 eV
Nd2Te3 + Mn: no products of lower energy found